# Ta2GRe in Fm-3m (No. 225): G = Mo, Tc, Ru and Rh (computed, from a machine-learned potential, ±1.2 kcal/mol per atom)

| compound | a (Å) | formation energy from the elements (kcal/mol) |
| --- | --- | --- |
| Ta2MoRe | 6.382 | -33 |
| Ta2TcRe | 6.340 | -46 |
| Ta2RuRe | 6.323 | -38 |
| Ta2RhRe | 6.341 | -33 |

---

# Relaxed crystal structures (±1.5 kcal/mol per atom)

Ta3Re
Space group Fm-3m (No. 225), 16 atoms in the conventional cell
Cell: a = 6.455 Å
Ta ×8 at 0.7500 0.2500 0.2500; neighbours 4 Re at 2.79 Å, 10 Ta at 2.79–3.23 Å
Ta ×4 at 0.0000 0.0000 0.0000; neighbours 8 Ta at 2.79 Å, 6 Re at 3.23 Å
Re ×4 at 0.0000 0.0000 0.5000; neighbours 14 Ta at 2.79–3.23 Å
Volume 67.2 Å³ per formula unit, formation energy -22 kcal/mol
Same arrangement of atoms: Eu3Mo, Ca3Nd, Ba3Nb, Sr3Eu

KGe2Se4
Space group P2_1/c (No. 14), 56 atoms in the conventional cell
Cell: a = 7.313 Å, b = 13.030 Å, c = 17.313 Å, β = 96.69 °
K ×4 at 0.2472 0.9322 0.3067; neighbours 8 Se at 3.27–4.11 Å
K ×4 at 0.3038 0.9142 0.9383; neighbours 8 Se at 3.28–3.94 Å
Ge ×4 at 0.7396 0.6716 0.9783; neighbours 4 Se at 2.30–2.39 Å
Ge ×4 at 0.5553 0.7094 0.6331; neighbours 4 Se at 2.29–2.44 Å
Ge ×4 at 0.2024 0.2736 0.6835; neighbours 4 Se at 2.33–2.40 Å
Ge ×4 at 0.0988 0.7700 0.6378; neighbours 3 Se at 2.49–2.54 Å
Se ×4 at 0.6254 0.0655 0.8682; neighbours 1 Ge at 2.29 Å, 3 K at 3.27–3.40 Å
Se ×4 at 0.0850 0.6855 0.2797; neighbours 2 Ge at 2.33–2.54 Å, 2 K at 3.28–3.44 Å
Se ×4 at 0.8524 0.8619 0.1372; neighbours 2 Ge at 2.36–2.49 Å, 2 K at 3.34–3.98 Å
Se ×4 at 0.9302 0.9185 0.5696; neighbours 2 Ge at 2.30–2.51 Å, 1 K at 3.27 Å
Se ×4 at 0.1759 0.3417 0.5551; neighbours 2 Ge at 2.38 Å, 3 K at 3.65–3.94 Å
Se ×4 at 0.2686 0.3996 0.1495; neighbours 2 Ge at 2.39 Å, 2 K at 3.56–3.96 Å
Se ×4 at 0.4545 0.1620 0.2675; neighbours 2 Ge at 2.36–2.41 Å, 1 K at 3.46 Å
Se ×4 at 0.4446 0.8148 0.5208; neighbours 2 Ge at 2.36–2.44 Å, 2 K at 3.41–4.11 Å
Volume 204.8 Å³ per formula unit, formation energy -95 kcal/mol

B5I
Space group C2/c (No. 15), 48 atoms in the conventional cell
Cell: a = 6.153 Å, b = 11.910 Å, c = 9.937 Å, β = 99.54 °
B ×8 at 0.3608 0.0635 0.2278; neighbours 3 B at 1.65–1.73 Å, 1 I at 2.44 Å
B ×8 at 0.2262 0.2795 0.2072; neighbours 3 B at 1.59–1.89 Å, 1 I at 2.15 Å
B ×8 at 0.2636 0.3014 0.0553; neighbours 4 B at 1.59–1.69 Å
B ×8 at 0.2760 0.1702 0.1136; neighbours 5 B at 1.66–1.73 Å
B ×8 at 0.1335 0.1329 0.2428; neighbours 4 B at 1.65–1.89 Å
I ×8 at 0.7442 0.3861 0.1164; neighbours 2 B at 2.15–2.44 Å
Volume 89.8 Å³ per formula unit, formation energy 96 kcal/mol

Tm5Co19P12
Space group P-62m (No. 189), 36 atoms in the conventional cell
Cell: a = 11.932 Å, c = 3.632 Å
Tm ×2 at 0.6667 0.3333 0.0000; neighbours 6 P at 2.78 Å, 12 Co at 2.97–3.50 Å, 2 Tm at 3.63 Å
Tm ×3 at 0.1856 0.1856 0.5000; neighbours 8 P at 2.81–3.66 Å, 10 Co at 2.86–3.08 Å, 4 Tm at 3.63–3.83 Å
Co ×6 at 0.8222 0.1994 0.0000; neighbours 4 P at 2.25–2.31 Å, 5 Co at 2.58–2.65 Å, 3 Tm at 2.96–2.99 Å
Co ×3 at 0.5515 0.5515 0.0000; neighbours 5 P at 2.23–2.57 Å, 8 Co at 2.65–2.73 Å, 2 Tm at 3.50 Å
Co ×6 at 0.6427 0.1256 0.5000; neighbours 4 P at 2.20–2.33 Å, 5 Co at 2.60–2.73 Å, 3 Tm at 2.97–3.08 Å
Co ×3 at 0.7148 0.7148 0.5000; neighbours 4 P at 2.19–2.21 Å, 6 Co at 2.58–2.66 Å, 2 Tm at 2.99 Å
Co ×1 at 0.0000 0.0000 0.0000; neighbours 3 P at 2.14 Å, 6 Tm at 2.86 Å
P ×3 at 0.3648 0.3648 0.0000; neighbours 7 Co at 2.23–2.33 Å, 2 Tm at 2.81 Å
P ×6 at 0.8339 0.3157 0.5000; neighbours 7 Co at 2.19–2.57 Å, 3 Tm at 2.78–3.66 Å
P ×3 at 0.8203 0.8203 0.0000; neighbours 5 Co at 2.14–2.25 Å, 4 Tm at 2.84 Å
Volume 447.7 Å³ per formula unit, formation energy -760 kcal/mol
Same arrangement of atoms: Pr5Ru19P12, La5Cu19P12, Er5Co19P12, Sm5Ru19P12

SmBiO4
Space group I4_1/a (No. 88), 24 atoms in the conventional cell, origin choice 2
Cell: a = 5.370 Å, c = 11.305 Å
Sm ×4 at 0.0000 0.2500 0.1250; neighbours 8 O at 2.37–2.44 Å
Bi ×4 at 0.0000 0.7500 0.3750; neighbours 8 O at 2.01–2.78 Å
O ×16 at 0.2467 0.5586 0.0312; neighbours 2 Bi at 2.01–2.78 Å, 2 Sm at 2.37–2.44 Å
Volume 81.5 Å³ per formula unit, formation energy -302 kcal/mol
Same arrangement of atoms: LuWO4, NbVO4

Cs2Co3N24
Space group P2_1/c (No. 14), 58 atoms in the conventional cell
Cell: a = 11.266 Å, b = 5.574 Å, c = 16.028 Å, β = 115.75 °
Cs ×4 at 0.9547 0.6322 0.3426; neighbours 17 N at 3.10–4.05 Å
Co ×2 at 0.5000 0.5000 0.5000; neighbours 6 N at 2.09–2.19 Å
Co ×4 at 0.4991 0.0009 0.3940; neighbours 6 N at 2.08–2.25 Å
N ×4 at 0.6053 0.3209 0.4390; neighbours 1 N at 1.20 Å, 2 Co at 2.09 Å
N ×4 at 0.3889 0.1640 0.4684; neighbours 1 N at 1.21 Å, 3 Co at 2.19–2.25 Å
N ×4 at 0.3896 0.6807 0.3742; neighbours 1 N at 1.19 Å, 2 Co at 2.11 Å
N ×4 at 0.3578 0.1282 0.2684; neighbours 1 N at 1.18 Å, 1 Co at 2.08 Å, 1 Cs at 3.18 Å
N ×4 at 0.7141 0.3590 0.4466; neighbours 2 N at 1.15–1.20 Å, 2 Cs at 3.79–4.05 Å
N ×4 at 0.2706 0.1426 0.4294; neighbours 2 N at 1.15–1.21 Å, 1 Cs at 3.98 Å
N ×4 at 0.2793 0.6494 0.3173; neighbours 2 N at 1.16–1.19 Å, 3 Cs at 3.85–4.00 Å
N ×4 at 0.3684 0.2552 0.2133; neighbours 2 N at 1.17 Å, 1 Cs at 3.42 Å
N ×4 at 0.8187 0.3956 0.4534; neighbours 1 N at 1.15 Å, 2 Cs at 3.10–3.16 Å
N ×4 at 0.1582 0.1185 0.3915; neighbours 1 N at 1.15 Å, 3 Cs at 3.40–3.54 Å
N ×4 at 0.1724 0.6199 0.2614; neighbours 1 N at 1.16 Å, 3 Cs at 3.19–3.30 Å
N ×4 at 0.3683 0.3823 0.1553; neighbours 1 N at 1.17 Å, 1 Co at 2.08 Å, 1 Cs at 3.91 Å
Volume 453.3 Å³ per formula unit, formation energy 311 kcal/mol

UW3H12C2N6S2O10
Space group P-1 (No. 2), 72 atoms in the conventional cell
Cell: a = 7.370 Å, b = 8.065 Å, c = 15.778 Å, α = 99.69 °, β = 95.72 °, γ = 105.21 °
U ×2 at 0.7861 0.5910 0.7338; neighbours 5 O at 2.01–2.59 Å
H ×2 at 0.6537 0.1306 0.9111; neighbours 1 N at 1.02 Å
H ×2 at 0.1850 0.1972 0.5993; neighbours 1 N at 1.02 Å
H ×2 at 0.8842 0.6229 0.3599; neighbours 1 N at 1.01 Å
H ×2 at 0.1953 0.9892 0.1151; neighbours 1 N at 1.01 Å
H ×2 at 0.0077 0.5672 0.9215; neighbours 1 N at 1.01 Å
H ×2 at 0.5962 0.6374 0.5588; neighbours 1 N at 1.01 Å
H ×2 at 0.7186 0.3895 0.5186; neighbours 1 N at 1.03 Å
H ×2 at 0.8057 0.7038 0.9698; neighbours 1 N at 1.01 Å
H ×2 at 0.7486 0.3373 0.0521; neighbours 1 N at 1.01 Å
H ×2 at 0.2603 0.1702 0.4554; neighbours 1 N at 1.01 Å
H ×2 at 0.7673 0.3676 0.4092; neighbours 1 N at 1.01 Å
H ×2 at 0.8703 0.8588 0.0681; neighbours 1 N at 1.01 Å
W ×2 at 0.3371 0.0427 0.7513; neighbours 2 O at 2.14–2.18 Å, 2 W at 2.35–2.36 Å
W ×2 at 0.5005 0.3354 0.8155; neighbours 2 O at 2.12–2.27 Å, 2 W at 2.35–2.47 Å
W ×2 at 0.5871 0.1851 0.6827; neighbours 2 O at 2.02–2.09 Å, 2 W at 2.36–2.47 Å
C ×2 at 0.9143 0.2169 0.9833; neighbours 3 N at 1.33 Å
C ×2 at 0.2308 0.3902 0.5306; neighbours 3 N at 1.32–1.35 Å
S ×2 at 0.3331 0.6622 0.7763; neighbours 4 O at 1.47–1.49 Å
S ×2 at 0.9259 0.0445 0.7234; neighbours 4 O at 1.43–1.51 Å
N ×2 at 0.7703 0.0936 0.9321; neighbours 2 H at 1.01 Å, 1 C at 1.33 Å
N ×2 at 0.1491 0.3055 0.5879; neighbours 2 H at 1.01 Å, 1 C at 1.32 Å
N ×2 at 0.7431 0.4391 0.4635; neighbours 2 H at 1.01–1.03 Å, 1 C at 1.32 Å
N ×2 at 0.9070 0.7888 0.0169; neighbours 2 H at 1.01 Å, 1 C at 1.33 Å
N ×2 at 0.1198 0.6535 0.9625; neighbours 2 H at 1.01 Å, 1 C at 1.33 Å
N ×2 at 0.7174 0.6991 0.5388; neighbours 2 H at 1.01 Å, 1 C at 1.35 Å
O ×2 at 0.7508 0.0117 0.6578; neighbours 1 S at 1.51 Å, 1 W at 2.09 Å
O ×2 at 0.3499 0.5472 0.8384; neighbours 1 S at 1.48 Å, 1 W at 2.27 Å
O ×2 at 0.8836 0.9135 0.7801; neighbours 1 S at 1.49 Å, 1 U at 2.47 Å
O ×2 at 0.1382 0.6037 0.7250; neighbours 1 S at 1.49 Å, 1 U at 2.59 Å
O ×2 at 0.4748 0.6592 0.7168; neighbours 1 S at 1.47 Å, 1 U at 2.49 Å
O ×2 at 0.9829 0.2222 0.7710; neighbours 1 S at 1.43 Å
O ×2 at 0.6809 0.3880 0.6239; neighbours 1 W at 2.02 Å, 1 U at 2.10 Å
O ×2 at 0.7520 0.5484 0.8541; neighbours 1 U at 2.01 Å, 1 W at 2.12 Å
O ×2 at 0.3641 0.8438 0.8257; neighbours 1 S at 1.49 Å, 1 W at 2.18 Å
O ×2 at 0.0701 0.9983 0.6707; neighbours 1 S at 1.50 Å, 1 W at 2.14 Å
Volume 440.8 Å³ per formula unit, formation energy -511 kcal/mol

LiGaVO4
Space group P1 (No. 1), 14 atoms in the conventional cell
Cell: a = 5.810 Å, b = 5.812 Å, c = 5.831 Å, α = 60.47 °, β = 60.72 °, γ = 60.40 °
Li ×1 at 0.6067 0.1444 0.1164; neighbours 4 O at 1.93–2.01 Å
Li ×1 at 0.3865 0.8615 0.8802; neighbours 4 O at 1.94–2.00 Å
V ×1 at 0.9686 0.5345 0.4859; neighbours 6 O at 1.75–2.09 Å
V ×1 at 0.4998 0.4718 0.4952; neighbours 6 O at 1.76–2.12 Å
Ga ×1 at 0.0229 0.9904 0.5237; neighbours 6 O at 1.92–2.26 Å
Ga ×1 at 0.0232 0.4837 0.9886; neighbours 6 O at 1.91–2.18 Å
O ×1 at 0.2670 0.7124 0.7389; neighbours 2 Ga at 1.92–1.96 Å, 1 Li at 1.94 Å, 1 V at 2.00 Å
O ×1 at 0.2035 0.2665 0.2661; neighbours 2 Ga at 1.91 Å, 1 Li at 1.93 Å, 1 V at 2.02 Å
O ×1 at 0.7970 0.7393 0.7414; neighbours 1 V at 1.94 Å, 2 Ga at 1.96–1.98 Å, 1 Li at 1.96 Å
O ×1 at 0.7416 0.2878 0.2579; neighbours 1 V at 1.76 Å, 1 Li at 1.99 Å, 2 Ga at 2.00–2.26 Å
O ×1 at 0.7569 0.7251 0.2737; neighbours 2 V at 1.75–2.12 Å, 1 Li at 2.01 Å, 1 Ga at 2.18 Å
O ×1 at 0.7597 0.2645 0.7152; neighbours 1 Li at 1.93 Å, 1 Ga at 1.95 Å, 2 V at 1.99 Å
O ×1 at 0.2286 0.7392 0.2943; neighbours 2 V at 1.94–1.97 Å, 1 Li at 1.99 Å, 1 Ga at 2.00 Å
O ×1 at 0.2378 0.2788 0.7224; neighbours 2 V at 1.89–2.09 Å, 1 Ga at 1.96 Å, 1 Li at 2.00 Å
Volume 70.4 Å³ per formula unit, formation energy -382 kcal/mol

---

# Relaxed crystal structures (±5 kJ/mol per atom)

Ta2ReFe
Space group Fm-3m (No. 225), 16 atoms in the conventional cell
Cell: a = 6.260 Å
Ta ×8 at 0.7500 0.2500 0.2500; neighbours 4 Re at 2.71 Å, 4 Fe at 2.71 Å, 6 Ta at 3.13 Å
Fe ×4 at 0.5000 0.0000 0.5000; neighbours 8 Ta at 2.71 Å, 6 Re at 3.13 Å
Re ×4 at 0.0000 0.0000 0.5000; neighbours 8 Ta at 2.71 Å, 6 Fe at 3.13 Å
Volume 61.3 Å³ per formula unit, formation energy −104 kJ/mol
Same arrangement of atoms: Pd2CdIn, RbK2Sb, Rh2CdPb, Lu2PdPt

---

Li44Ba19
Space group I-42d (No. 122), 252 atoms in the conventional cell
Cell: a = 16.147 Å, c = 32.248 Å
Ba ×16 at 0.1508 0.6430 0.3250; neighbours 11 Li at 3.77–3.98 Å, 5 Ba at 4.13–4.55 Å
Ba ×16 at 0.4158 0.1005 0.5503; neighbours 11 Li at 3.93–4.11 Å, 6 Ba at 4.20–4.69 Å
Ba ×16 at 0.5039 0.8081 0.2509; neighbours 10 Li at 3.86–4.17 Å, 6 Ba at 4.16–4.40 Å
Ba ×8 at 0.0000 0.0000 0.4041; neighbours 10 Li at 3.82–4.15 Å, 6 Ba at 4.18–4.40 Å
Ba ×16 at 0.1132 0.4036 0.5480; neighbours 10 Li at 3.78–4.08 Å, 6 Ba at 4.13–4.80 Å
Ba ×4 at 0.5000 0.5000 0.5000; neighbours 12 Li at 3.76–3.80 Å, 4 Ba at 4.14 Å
Li ×16 at 0.1844 0.3253 0.6623; neighbours 8 Ba at 3.98–4.11 Å
Li ×16 at 0.2826 0.5623 0.5321; neighbours 3 Li at 2.83–3.20 Å, 5 Ba at 3.78–3.98 Å
Li ×16 at 0.6380 0.8855 0.4315; neighbours 4 Li at 3.00–3.20 Å, 5 Ba at 3.80–4.03 Å
Li ×8 at 0.4546 0.7500 0.6250; neighbours 6 Li at 3.07–3.09 Å, 4 Ba at 3.80–4.00 Å
Li ×16 at 0.6798 0.8465 0.3400; neighbours 8 Li at 3.03–3.18 Å, 3 Ba at 3.82–4.09 Å
Li ×16 at 0.7627 0.4831 0.6305; neighbours 3 Li at 3.06–3.11 Å, 5 Ba at 3.78–4.11 Å
Li ×16 at 0.4357 0.4257 0.3933; neighbours 4 Li at 3.01–3.17 Å, 5 Ba at 3.79–4.01 Å
Li ×16 at 0.3401 0.6366 0.6829; neighbours 7 Li at 3.03–3.18 Å, 4 Ba at 3.86–4.06 Å
Li ×16 at 0.3140 0.2867 0.4059; neighbours 12 Li at 2.83–3.12 Å
Li ×16 at 0.7460 0.7694 0.2587; neighbours 3 Li at 3.09–3.13 Å, 5 Ba at 3.77–3.97 Å
Li ×16 at 0.5774 0.2090 0.7167; neighbours 4 Li at 2.97–3.09 Å, 5 Ba at 3.76–4.07 Å
Li ×8 at 0.0119 0.2500 0.6250; neighbours 2 Li at 3.11 Å, 6 Ba at 3.87–4.17 Å
Volume 2102.0 Å³ per formula unit, formation energy −21 kJ/mol

---

NdRu4Sb12
Space group Im-3 (No. 204), 34 atoms in the conventional cell
Cell: a = 9.236 Å
Nd ×2 at 0.5000 0.5000 0.5000; neighbours 12 Sb at 3.46 Å, 8 Ru at 4.00 Å
Sb ×24 at 0.3430 0.5000 0.8405; neighbours 2 Ru at 2.60 Å, 2 Sb at 2.90–2.95 Å, 1 Nd at 3.46 Å
Ru ×8 at 0.7500 0.7500 0.2500; neighbours 6 Sb at 2.60 Å, 2 Nd at 4.00 Å
Volume 394.0 Å³ per formula unit, formation energy −665 kJ/mol
Same arrangement of atoms: ThOs4As12, NpFe4P12, UPt4Ge12, NdOs4As12

---

CaB2
Space group Cmmm (No. 65), 6 atoms in the conventional cell
Cell: a = 3.206 Å, b = 5.679 Å, c = 4.034 Å
Ca ×2 at 0.5000 0.5000 0.5000; neighbours 12 B at 2.73–2.77 Å, 8 Ca at 3.21–4.03 Å
B ×4 at 0.0000 0.3227 0.0000; neighbours 3 B at 1.80–2.01 Å, 6 Ca at 2.73–2.77 Å
Volume 36.7 Å³ per formula unit, formation energy −43 kJ/mol

---

Ta3Re3B4
Space group Amm2 (No. 38), 20 atoms in the conventional cell
Cell: a = 3.088 Å, b = 8.114 Å, c = 9.519 Å
Ta ×4; neighbours 4 B at 2.32–2.77 Å, 6 Re at 2.69–2.94 Å, 5 Ta at 2.90–3.31 Å
Ta ×2; neighbours 6 B at 2.36–2.41 Å, 5 Re at 2.80–3.30 Å, 6 Ta at 2.90–3.09 Å
Re ×2; neighbours 4 B at 2.22 Å, 5 Ta at 2.69–2.80 Å, 4 Re at 2.77–3.09 Å
Re ×4; neighbours 6 B at 2.26–2.32 Å, 4 Re at 2.77–3.09 Å, 6 Ta at 2.92–3.30 Å
B ×2; neighbours 1 B at 1.87 Å, 4 Re at 2.32 Å, 4 Ta at 2.36–2.72 Å
B ×2; neighbours 1 B at 1.87 Å, 4 Re at 2.26 Å, 2 Ta at 2.32 Å
B ×4; neighbours 1 B at 1.99 Å, 4 Re at 2.22–2.30 Å, 4 Ta at 2.41–2.77 Å
Volume 119.3 Å³ per formula unit, formation energy -355 kJ/mol

CaCoAsO5
Space group P2_12_12_1 (No. 19), 32 atoms in the conventional cell
Cell: a = 5.738 Å, b = 7.471 Å, c = 8.845 Å
Ca ×4; neighbours 8 O at 2.34–2.73 Å
Co ×4; neighbours 6 O at 1.80–2.10 Å
As ×4; neighbours 4 O at 1.67–1.70 Å
O ×4; neighbours 1 As at 1.70 Å, 2 Co at 2.05 Å, 1 Ca at 2.73 Å
O ×4; neighbours 1 As at 1.67 Å, 2 Ca at 2.40–2.46 Å
O ×4; neighbours 1 As at 1.69 Å, 1 Co at 2.10 Å, 2 Ca at 2.54 Å
O ×4; neighbours 1 As at 1.69 Å, 1 Co at 2.07 Å, 2 Ca at 2.40–2.67 Å
O ×4; neighbours 2 Co at 1.80 Å, 1 Ca at 2.34 Å
Volume 94.8 Å³ per formula unit, formation energy -1537 kJ/mol